Crystal structures (computed, ±0.05 eV/atom)

Li6MnV3P6O24
Space group P1 (No. 1), 80 atoms in the conventional cell
Cell: a = 8.339 Å, b = 8.650 Å, c = 14.508 Å, α = 91.38 °, β = 105.33 °, γ = 118.60 °
Li: neighbours 4 to 6 O at 1.91–2.46 Å
Mn: neighbours 6 O at 1.87–2.24 Å
V: neighbours 6 O at 1.90–2.09 Å
P: neighbours 4 O at 1.50–1.56 Å
O: neighbours 1 P at 1.50–1.56 Å, 0 to 1 V at 1.90–2.09 Å, 0 to 2 Li at 1.91–2.46 Å, 0 to 1 Mn at 1.87–2.24 Å
Volume 436.0 Å³ per formula unit, formation energy -2.588 eV/atom

---

ZrS2
Space group P-3m1 (No. 164), 3 atoms in the conventional cell
Cell: a = 3.650 Å, c = 5.794 Å
Zr ×1 at 0.0000 0.0000 0.5000; neighbours 6 S at 2.56 Å
S ×2 at 0.6667 0.3333 0.2505; neighbours 3 Zr at 2.56 Å
Volume 66.9 Å³ per formula unit, formation energy -1.743 eV/atom
Same arrangement of atoms: YbI2, NiO2, TiSe2, TiI2

---

Cd2Eu5Sb5O
Space group Cmcm (No. 63), 52 atoms in the conventional cell
Cell: a = 4.640 Å, b = 21.681 Å, c = 14.559 Å
Eu ×8 at 0.5000 0.2759 0.8746; neighbours 1 O at 2.30 Å, 5 Sb at 3.24–3.44 Å, 3 Cd at 3.69–3.93 Å, 1 Eu at 4.30 Å
Eu ×4 at 0.5000 0.1096 0.2500; neighbours 2 O at 2.55 Å, 7 Sb at 3.50–4.00 Å, 3 Eu at 4.35–4.46 Å
Eu ×4 at 0.0000 0.4038 0.2500; neighbours 8 Sb at 3.32–4.06 Å, 4 Cd at 3.41 Å, 7 Eu at 4.19–4.64 Å
Eu ×4 at 0.5000 0.0000 0.5000; neighbours 6 Sb at 3.23–3.25 Å, 4 Cd at 3.89 Å, 6 Eu at 4.19–4.64 Å
Cd ×8 at 0.5000 0.3684 0.4129; neighbours 4 Sb at 2.80–2.96 Å, 7 Eu at 3.41–3.93 Å
Sb ×8 at 0.5000 0.1495 0.4826; neighbours 2 Cd at 2.80 Å, 6 Eu at 3.24–4.06 Å
Sb ×8 at 0.5000 0.4971 0.3457; neighbours 1 Sb at 2.79 Å, 1 Cd at 2.96 Å, 6 Eu at 3.23–3.64 Å
Sb ×4 at 0.5000 0.2941 0.2500; neighbours 2 Cd at 2.87 Å, 7 Eu at 3.31–4.00 Å
O ×4 at 0.0000 0.1586 0.2500; neighbours 4 Eu at 2.30–2.55 Å
Volume 366.2 Å³ per formula unit, formation energy -1.264 eV/atom

---

SrCo2BPO7
Space group P2_1/c (No. 14), 48 atoms in the conventional cell
Cell: a = 6.435 Å, b = 8.993 Å, c = 9.987 Å, β = 111.05 °
Sr ×4 at 0.6651 0.7029 0.0122; neighbours 9 O at 2.50–3.15 Å
Co ×4 at 0.2097 0.8210 0.6446; neighbours 6 O at 2.00–2.26 Å
Co ×4 at 0.9317 0.0541 0.1210; neighbours 6 O at 2.05–2.17 Å
B ×4 at 0.0353 0.6230 0.8293; neighbours 3 O at 1.37 Å
P ×4 at 0.5400 0.0091 0.8092; neighbours 4 O at 1.53–1.55 Å
O ×4 at 0.7710 0.9562 0.9102; neighbours 1 P at 1.54 Å, 2 Co at 2.05–2.17 Å, 1 Sr at 2.68 Å
O ×4 at 0.4884 0.9758 0.6493; neighbours 1 P at 1.54 Å, 1 Co at 2.26 Å, 2 Sr at 2.57–2.62 Å
O ×4 at 0.3764 0.9123 0.8544; neighbours 1 P at 1.55 Å, 2 Co at 2.11–2.14 Å, 1 Sr at 2.72 Å
O ×4 at 0.9977 0.6657 0.6899; neighbours 1 B at 1.38 Å, 2 Co at 2.09–2.11 Å, 1 Sr at 2.53 Å
O ×4 at 0.9704 0.9719 0.6486; neighbours 1 B at 1.38 Å, 2 Co at 2.06–2.17 Å, 1 Sr at 2.50 Å
O ×4 at 0.5135 0.1762 0.8247; neighbours 1 P at 1.53 Å, 1 Co at 2.14 Å, 2 Sr at 2.55–3.15 Å
O ×4 at 0.0740 0.7734 0.4356; neighbours 1 B at 1.37 Å, 2 Co at 2.00–2.05 Å, 1 Sr at 3.00 Å
Volume 134.9 Å³ per formula unit, formation energy -2.463 eV/atom

---

CeFe2Al10
Space group Cmcm (No. 63), 52 atoms in the conventional cell
Cell: a = 8.923 Å, b = 10.178 Å, c = 9.013 Å
Ce ×4 at 0.0000 0.6230 0.2500; neighbours 16 Al at 3.13–3.61 Å, 4 Fe at 3.42 Å
Al ×8 at 0.7721 0.8610 0.2500; neighbours 2 Fe at 2.53 Å, 8 Al at 2.60–2.81 Å, 2 Ce at 3.16–3.61 Å
Al ×8 at 0.1495 0.1288 0.2500; neighbours 9 Al at 2.60–3.02 Å, 2 Fe at 2.72 Å, 1 Ce at 3.13 Å
Al ×8 at 0.0000 0.6609 0.9012; neighbours 8 Al at 2.56–2.87 Å, 2 Fe at 2.57 Å, 2 Ce at 3.17–3.19 Å
Al ×8 at 0.0000 0.8756 0.4501; neighbours 8 Al at 2.56–3.02 Å, 2 Fe at 2.61 Å, 1 Ce at 3.14 Å
Al ×8 at 0.2719 0.0000 0.5000; neighbours 2 Fe at 2.55 Å, 8 Al at 2.69–2.83 Å, 2 Ce at 3.28 Å
Fe ×8 at 0.7500 0.7500 0.5000; neighbours 10 Al at 2.53–2.72 Å, 2 Ce at 3.42 Å
Volume 204.7 Å³ per formula unit, formation energy -0.355 eV/atom

---

CaLaCrTaO6
Space group Pc (No. 7), 20 atoms in the conventional cell
Cell: a = 5.447 Å, b = 5.578 Å, c = 9.913 Å, β = 122.68 °
Ca ×2 at 0.2240 0.2021 0.7461; neighbours 8 O at 2.30–3.08 Å
La ×2 at 0.7714 0.7075 0.7540; neighbours 10 O at 2.33–3.30 Å
Ta ×2 at 0.5018 0.7534 0.0017; neighbours 6 O at 1.96–2.01 Å
Cr ×2 at 0.0031 0.7485 0.5006; neighbours 6 O at 2.03–2.40 Å
O ×2 at 0.3735 0.2085 0.2746; neighbours 1 Ta at 1.98 Å, 2 La at 2.33–3.21 Å, 1 Cr at 2.36 Å, 1 Ca at 2.40 Å
O ×2 at 0.1690 0.9631 0.9515; neighbours 1 Ta at 1.98 Å, 1 Cr at 2.03 Å, 1 La at 2.45 Å, 2 Ca at 2.58–2.92 Å
O ×2 at 0.7712 0.9683 0.5609; neighbours 1 Ta at 1.99 Å, 1 Cr at 2.07 Å, 1 La at 2.40 Å, 2 Ca at 2.50–3.08 Å
O ×2 at 0.2360 0.4680 0.9383; neighbours 1 Ta at 2.01 Å, 1 Cr at 2.07 Å, 1 Ca at 2.39 Å, 2 La at 2.56–3.07 Å
O ×2 at 0.8351 0.4554 0.5479; neighbours 1 Ta at 1.99 Å, 1 Cr at 2.05 Å, 1 Ca at 2.42 Å, 2 La at 2.65–2.89 Å
O ×2 at 0.6148 0.7156 0.2244; neighbours 1 Ta at 1.96 Å, 1 Ca at 2.30 Å, 1 Cr at 2.40 Å, 2 La at 2.47–3.30 Å
Volume 126.8 Å³ per formula unit, formation energy -3.160 eV/atom